Mixtures of solids and their lowest-energy products at 0 K (calculated)

SrSe + Pu: no products of lower energy found
ScI3 + RhI3: no products of lower energy found
MgCl2 + Zr: no products of lower energy found
BaBr2 + RhBr3: no products of lower energy found
AsF3 + EuF3: no products of lower energy found
7 PaBr5 + 3 Ta -> 7 PaBr4 + Ta3Br7   -4.54 ± 0.8 eV